# Crystal structures (computed, from a machine-learned potential, ±0.7 kcal/mol per atom)

### SrCoF5
Space group P2_1/c (No. 14), 56 atoms in the conventional cell
Cell: a = 6.951 Å, b = 7.181 Å, c = 14.557 Å, β = 94.76 °
Sr ×4 at 0.9993 0.3481 0.6365
Sr ×4 at 0.6916 0.8409 0.5853
Co ×4 at 0.4936 0.8801 0.8377
Co ×4 at 0.1905 0.8173 0.6269
F ×4 at 0.3159 0.3057 0.5689
F ×4 at 0.3464 0.9217 0.5423
F ×4 at 0.0025 0.4892 0.1088
F ×4 at 0.0290 0.6916 0.7069
F ×4 at 0.3098 0.9497 0.7315
F ×4 at 0.0406 0.6755 0.5361
F ×4 at 0.3467 0.6680 0.8504
F ×4 at 0.6831 0.8424 0.7575
F ×4 at 0.6908 0.4970 0.5928
F ×4 at 0.3966 0.6379 0.6485
Volume 90.5 Å³ per formula unit, formation energy -487 kcal/mol

### TlCoF3
Space group Pm-3m (No. 221), 5 atoms in the conventional cell
Cell: a = 4.121 Å
Tl ×1 at 0.5000 0.5000 0.5000
Co ×1 at 0.0000 0.0000 0.0000
F ×3 at 0.5000 0.0000 0.0000
Volume 70.0 Å³ per formula unit, formation energy -243 kcal/mol

### CoYF5
Space group P1 (No. 1), 7 atoms in the conventional cell
Cell: a = 4.104 Å, b = 5.320 Å, c = 5.375 Å, α = 94.24 °, β = 110.05 °, γ = 105.81 °
Y ×1 at 0.0092 0.5078 0.5015
Co ×1 at 0.8500 0.9355 0.9371
F ×1 at 0.0981 0.1896 0.2835
F ×1 at 0.2844 0.8531 0.8551
F ×1 at 0.8094 0.6275 0.1260
F ×1 at 0.8598 0.2221 0.7277
F ×1 at 0.5891 0.6645 0.5692
Volume 104.2 Å³ per formula unit, formation energy -552 kcal/mol

### Co3YF15
Space group P-1 (No. 2), 38 atoms in the conventional cell
Cell: a = 6.246 Å, b = 9.448 Å, c = 10.220 Å, α = 90.22 °, β = 90.10 °, γ = 106.44 °
Y ×2 at 0.0868 0.7141 0.7501
Co ×1 at 0.0000 0.0000 0.5000
Co ×2 at 0.3920 0.3554 0.4345
Co ×1 at 0.0000 0.0000 0.0000
Co ×2 at 0.3914 0.3568 0.0661
F ×2 at 0.8206 0.3497 0.7482
F ×2 at 0.0538 0.4125 0.7479
F ×2 at 0.7132 0.7145 0.7500
F ×2 at 0.7251 0.8376 0.5023
F ×2 at 0.8755 0.0944 0.3746
F ×2 at 0.5288 0.5650 0.3955
F ×2 at 0.0972 0.9202 0.1249
F ×2 at 0.6562 0.3246 0.1166
F ×2 at 0.8839 0.6064 0.9237
F ×2 at 0.8976 0.0873 0.6176
F ×2 at 0.1157 0.3914 0.4255
F ×2 at 0.3438 0.6786 0.6149
F ×2 at 0.7265 0.8364 0.9972
F ×2 at 0.8673 0.0994 0.1169
F ×2 at 0.5293 0.5669 0.1041
Volume 289.2 Å³ per formula unit, formation energy -943 kcal/mol